## Crystal structures (calculated, ±1.2 kcal/mol per atom)

### TmFeAl
Space group Amm2 (No. 38), 24 atoms in the conventional cell
Cell: a = 8.641 Å, b = 5.335 Å, c = 9.117 Å
Tm ×4 at 0.1957 0.5000 0.1663; neighbours 5 Fe at 3.00–3.16 Å, 7 Al at 3.10–3.16 Å, 4 Tm at 3.25–3.38 Å
Tm ×4 at 0.3233 0.5000 0.8310; neighbours 5 Al at 3.02–3.17 Å, 7 Fe at 3.04–3.17 Å, 4 Tm at 3.05–3.25 Å
Al ×4 at 0.2633 0.5000 0.5051; neighbours 4 Fe at 2.60–2.71 Å, 2 Al at 2.78 Å, 6 Tm at 3.02–3.15 Å
Al ×4 at 0.0000 0.7461 0.9118; neighbours 2 Fe at 2.60–2.68 Å, 4 Al at 2.63–2.78 Å, 6 Tm at 3.12–3.17 Å
Fe ×2 at 0.0000 0.5000 0.6658; neighbours 6 Al at 2.60–2.71 Å, 6 Tm at 3.16–3.17 Å
Fe ×4 at 0.5000 0.2657 0.0884; neighbours 4 Fe at 2.50–2.83 Å, 2 Al at 2.60 Å, 6 Tm at 3.00–3.07 Å
Fe ×2 at 0.5000 0.5000 0.3289; neighbours 4 Fe at 2.52–2.76 Å, 2 Al at 2.60 Å, 6 Tm at 3.02–3.07 Å
Volume 52.5 Å³ per formula unit, formation energy -23 kcal/mol

### TmFe2Al10
Space group Cmcm (No. 63), 52 atoms in the conventional cell
Cell: a = 8.884 Å, b = 10.077 Å, c = 8.928 Å
Tm ×4 at 0.0000 0.6271 0.7500; neighbours 16 Al at 3.08–3.64 Å, 4 Fe at 3.38 Å
Al ×8 at 0.0000 0.8741 0.5473; neighbours 8 Al at 2.55–2.98 Å, 2 Fe at 2.58 Å, 1 Tm at 3.08 Å
Al ×8 at 0.7269 0.0000 0.5000; neighbours 2 Fe at 2.53 Å, 8 Al at 2.67–2.80 Å, 2 Tm at 3.27 Å
Al ×8 at 0.0000 0.6555 0.0969; neighbours 8 Al at 2.55–2.90 Å, 2 Fe at 2.57 Å, 2 Tm at 3.11–3.16 Å
Al ×8 at 0.2241 0.8603 0.7500; neighbours 2 Fe at 2.50 Å, 8 Al at 2.58–2.81 Å, 2 Tm at 3.08–3.64 Å
Al ×8 at 0.8482 0.1290 0.7500; neighbours 9 Al at 2.58–2.98 Å, 2 Fe at 2.69 Å, 1 Tm at 3.09 Å
Fe ×8 at 0.7500 0.2500 0.5000; neighbours 10 Al at 2.50–2.69 Å, 2 Tm at 3.38 Å
Volume 199.8 Å³ per formula unit, formation energy -100 kcal/mol